## Crystal structure (computed, from a machine-learned potential, ±0.03 eV/atom)

BeO2
Space group P2_12_12_1 (No. 19), 12 atoms in the conventional cell
Cell: a = 3.668 Å, b = 4.780 Å, c = 6.182 Å
Be ×4; neighbours 4 O at 1.60–1.65 Å
O ×4; neighbours 1 O at 1.45 Å, 2 Be at 1.61–1.65 Å
O ×4; neighbours 1 O at 1.45 Å, 2 Be at 1.60–1.63 Å
Volume 27.1 Å³ per formula unit, formation energy -1.726 eV/atom